## Sm2S3 with sulfides of the alkaline earth metals (computed, from a machine-learned potential, ±0.16 eV)

element  reaction               energy per formula unit of product (eV)  change in volume (%)
Mg       MgS + Sm2S3 = MgSm2S4  0.33                                     7.0
Ca       CaS + Sm2S3 = CaSm2S4  0.09                                     -4.8
Sr       SrS + Sm2S3 = SrSm2S4  0.04                                     -6.0
Ba       BaS + Sm2S3 = BaSm2S4  -0.26                                    4.7

* * *

## LS (Fm-3m), L = Ca, Sr and Ba (±3 kJ/mol per atom)

CaS: a 5.670 Å; L–S distance 2.83 Å; formation energy -475 kJ/mol. SrS: a 5.994 Å; L–S distance 3.00 Å; formation energy -480 kJ/mol. BaS: a 6.357 Å; L–S distance 3.18 Å; formation energy -473 kJ/mol.

* * *

## Rb2S with sulfides of the lanthanides (±9 kJ/mol)

element  reaction                  reaction energy per formula unit formed (kJ/mol)
La       La2S3 + Rb2S -> 2 RbLaS2  -56
Ce       Ce2S3 + Rb2S -> 2 RbCeS2  -59
Pr       Pr2S3 + Rb2S -> 2 RbPrS2  -59
Nd       Nd2S3 + Rb2S -> 2 RbNdS2  -61
Sm       Sm2S3 + Rb2S -> 2 RbSmS2  -67
Eu       Eu2S3 + Rb2S -> 2 RbEuS2  -70
Gd       Gd2S3 + Rb2S -> 2 RbGdS2  -68
Tb       Tb2S3 + Rb2S -> 2 RbTbS2  -72
Dy       Dy2S3 + Rb2S -> 2 RbDyS2  -78
Ho       Ho2S3 + Rb2S -> 2 RbHoS2  -80
Er       Er2S3 + Rb2S -> 2 RbErS2  -82
Tm       Tm2S3 + Rb2S -> 2 RbTmS2  -83
Yb       Yb2S3 + Rb2S -> 2 RbYbS2  -93
Lu       Lu2S3 + Rb2S -> 2 RbLuS2  -86

* * *

## BaS with sulfides of the lanthanides (±4 kcal/mol)

element,reaction,energy per formula unit of product (kcal/mol)
La,La2S3 + BaS ⟶ BaLa2S4,-2
Ce,Ce2S3 + BaS ⟶ BaCe2S4,1
Pr,Pr2S3 + BaS ⟶ BaPr2S4,3
Nd,Nd2S3 + BaS ⟶ BaNd2S4,-3
Sm,Sm2S3 + BaS ⟶ BaSm2S4,-6
Gd,Gd2S3 + BaS ⟶ BaGd2S4,-6
Tb,Tb2S3 + BaS ⟶ BaTb2S4,-9
Dy,Dy2S3 + BaS ⟶ BaDy2S4,-12
Ho,Ho2S3 + BaS ⟶ BaHo2S4,-13
Er,Er2S3 + BaS ⟶ BaEr2S4,-14
Tm,Tm2S3 + BaS ⟶ BaTm2S4,-15
Lu,Lu2S3 + BaS ⟶ BaLu2S4,-16

* * *

## Ho2S3 with sulfides of the lanthanides (±5 kcal/mol)

- La: reaction La2S3 + 3 Ho2S3 → 2 LaHo3S6, reaction energy per formula unit formed -6 kcal/mol, change in volume 7.4 %
- Ce: reaction Ce2S3 + 3 Ho2S3 → 2 CeHo3S6, reaction energy per formula unit formed -4 kcal/mol, change in volume 7.5 %
- Pr: reaction Pr2S3 + 3 Ho2S3 → 2 PrHo3S6, reaction energy per formula unit formed -3 kcal/mol, change in volume 7.5 %
- Nd: reaction Nd2S3 + 3 Ho2S3 → 2 NdHo3S6, reaction energy per formula unit formed -3 kcal/mol, change in volume 7.6 %

* * *

## Bi2S3 with sulfides of the alkali metals (±9 kJ/mol)

- Li: reaction Li2S + Bi2S3 -> 2 LiBiS2, reaction energy per formula unit formed 4 kJ/mol
- Na: reaction Na2S + Bi2S3 -> 2 NaBiS2, reaction energy per formula unit formed -39 kJ/mol
- K: reaction K2S + Bi2S3 -> 2 KBiS2, reaction energy per formula unit formed -60 kJ/mol
- Rb: reaction Rb2S + Bi2S3 -> 2 RbBiS2, reaction energy per formula unit formed -61 kJ/mol
- Cs: reaction Cs2S + Bi2S3 -> 2 CsBiS2, reaction energy per formula unit formed -58 kJ/mol